# Crystal structures of Mn3Fe2N4 (computed, ±7 meV/atom)

a) Pnna, 90.6 Å³ per formula unit, energy above the lowest 106 meV/atom; a = 4.867 Å, b = 7.101 Å, c = 10.480 Å
   Mn (0.595, 0.142, 0.456): 4 N at 1.89–2.02 Å, 5 Mn at 2.41–2.69 Å, 1 Fe at 2.43 Å
   Mn (0.750, 0.500, 0.502): 4 N at 1.95 Å, 4 Mn at 2.43–2.69 Å, 1 Fe at 2.67 Å
   Fe (0.750, 0.500, 0.757): 4 N at 1.99–2.07 Å, 1 Mn at 2.67 Å
   Fe (0.261, 0.250, 0.750): 4 N at 1.96–2.05 Å, 2 Mn at 2.43 Å
   N (0.006, 0.381, 0.622): 3 Mn at 1.93–1.96 Å, 2 Fe at 2.05 Å
   N (0.469, 0.396, 0.876): 3 Mn at 1.89–2.02 Å, 2 Fe at 1.96–1.99 Å
b) C2/c, 93.6 Å³ per formula unit, energy above the lowest 0 meV/atom; a = 9.514 Å, b = 7.116 Å, c = 5.530 Å, β = 90.6 °
   Mn (0.122, 0.885, 0.975): 5 N at 2.06–2.26 Å, 1 Mn at 2.64 Å, 2 Fe at 2.69 Å
   Mn (0.500, 0.099, 0.750): 6 N at 2.11–2.24 Å, 4 Fe at 2.55–2.73 Å, 2 Mn at 2.64 Å
   Fe (0.315, 0.861, 0.620): 4 N at 1.91–1.97 Å, 1 Fe at 2.40 Å, 4 Mn at 2.55–2.73 Å
   N (0.609, 0.338, 0.579): 2 Fe at 1.94–1.97 Å, 4 Mn at 2.06–2.24 Å
   N (0.358, 0.905, 0.953): 2 Fe at 1.91–1.95 Å, 4 Mn at 2.11–2.26 Å